Lowest-energy products of mixtures of solids, 0 K (calculated, machine-learned potential)

GdBr3 + Al: no products of lower energy found
Er2Se3 + Yb2Se3: no products of lower energy found
VCl5 + UCl6: no products of lower energy found
AlBr3 + GaBr3: no products of lower energy found
SrCl2 + YCl3: no products of lower energy found
3 CoBr2 + 2 La -> 3 Co + 2 LaBr3   -1162 ± 20 kJ/mol
SnSe + 2 Rb -> Sn + Rb2Se   -266 ± 15 kJ/mol
SmI3 + HfI4: no products of lower energy found

* * *

WS2 + IrS2: no products of lower energy found
3 LiF + GaF3 -> Li3GaF6   -31 ± 7 kJ/mol
GaI3 + TbI3: no products of lower energy found
RbI + 2 EuI2 -> RbEu2I5   -17 ± 6 kJ/mol
SrS + MnS: no products of lower energy found
3 PCl3 + 5 AuCl3 -> 2 Au + 3 AuPCl8   -320 ± 60 kJ/mol
3 NiTe + 2 Dy -> 3 Ni + Dy2Te3   -633 ± 30 kJ/mol
IrSe2 + 3 P2Se5 -> 14 Se + IrP3 + 3 PSe   -128 ± 90 kJ/mol
HfF4 + 4 Li -> Hf + 4 LiF   -538 ± 17 kJ/mol
RuF4 + PuF4: no products of lower energy found

* * *

Pr2Se3 + 2 Rb = 2 PrSe + Rb2Se   -1.31 ± 0.3 eV
AcBr3 + FeBr2: no products of lower energy found
HgBr2 + TiBr4: no products of lower energy found

* * *

MnSe + OsSe2: no products of lower energy found
RbI + GeI4: no products of lower energy found
Ag2S + CdS: no products of lower energy found
Sc2O3 + Fe: no products of lower energy found
Ac2O3 + Tb2O3: no products of lower energy found
3 ReSe2 + 4 Nd -> 3 Re + 2 Nd2Se3   -1739 ± 50 kJ/mol
YbCl3 + PmCl3: no products of lower energy found
NaCl + KCl: no products of lower energy found
IrSe2 + Np2Se5: no products of lower energy found
3 MnO2 + 4 Tm -> 3 Mn + 2 Tm2O3   -2210 ± 20 kJ/mol